Crystal structures (computed, ±0.05 eV/atom)

### Zr5Sn3Se
Space group P6_3/mcm (No. 193), 18 atoms in the conventional cell
Cell: a = 8.547 Å, c = 6.001 Å
Zr ×4 at 0.3333 0.6667 0.5000; neighbours 8 Zr at 3.00–3.53 Å, 6 Sn at 3.02 Å
Zr ×6 at 0.7376 0.0000 0.2500; neighbours 2 Se at 2.70 Å, 5 Sn at 2.92–3.21 Å, 4 Zr at 3.53 Å
Sn ×6 at 0.3961 0.0000 0.2500; neighbours 9 Zr at 2.92–3.21 Å
Se ×2 at 0.0000 0.0000 0.5000; neighbours 6 Zr at 2.70 Å
Volume 189.8 Å³ per formula unit, formation energy -0.944 eV/atom
Same arrangement of atoms: Sm5Sb3H, Pb3La5Se, La5Sn3I

### LaH2NSO7
Space group P4_1 (No. 76), 48 atoms in the conventional cell
Cell: a = 7.718 Å, c = 10.288 Å
La ×4 at 0.2384 0.6566 0.0337; neighbours 10 O at 2.41–2.85 Å
H ×4 at 0.5806 0.5530 0.2044; neighbours 1 O at 0.99 Å
H ×4 at 0.3385 0.9732 0.6193; neighbours 1 O at 1.00 Å
S ×4 at 0.7231 0.0267 0.3263; neighbours 3 O at 1.49–1.65 Å
N ×4 at 0.7987 0.1394 0.8051; neighbours 2 O at 1.26 Å
O ×4 at 0.5742 0.4349 0.3389; neighbours 1 O at 1.48 Å, 2 La at 2.41–2.57 Å
O ×4 at 0.0869 0.4149 0.1713; neighbours 1 S at 1.52 Å, 2 La at 2.62–2.67 Å
O ×4 at 0.7295 0.8800 0.0163; neighbours 1 N at 1.26 Å, 1 La at 2.62 Å
O ×4 at 0.1302 0.8511 0.8473; neighbours 1 S at 1.49 Å, 1 La at 2.57 Å
O ×4 at 0.6757 0.0986 0.7310; neighbours 1 N at 1.26 Å, 2 La at 2.66–2.85 Å
O ×4 at 0.8973 0.6299 0.4440; neighbours 1 H at 1.00 Å, 1 S at 1.65 Å, 1 La at 2.61 Å
O ×4 at 0.4169 0.5373 0.3663; neighbours 1 H at 0.99 Å, 1 O at 1.48 Å, 1 La at 2.52 Å
Volume 153.2 Å³ per formula unit, formation energy -1.358 eV/atom